# Crystal structure (calculated, ±0.7 kcal/mol per atom)

Kr5Sb2F20
Space group P2_1/c (No. 14), 108 atoms in the conventional cell
Cell: a = 7.985 Å, b = 30.698 Å, c = 8.069 Å, β = 112.35 °
Sb ×4 at 0.2927 0.5765 0.9402; neighbours 6 F at 1.87 Å
Sb ×4 at 0.8189 0.8248 0.9651; neighbours 6 F at 1.87–1.89 Å
Kr ×4 at 0.2568 0.7785 0.5250; neighbours 2 F at 1.80–2.05 Å
Kr ×4 at 0.3461 0.1956 0.5915; neighbours 2 F at 1.79–2.06 Å
Kr ×4 at 0.7422 0.9714 0.9932; neighbours 2 F at 1.80–2.04 Å
Kr ×4 at 0.3080 0.6235 0.4549; neighbours 2 F at 1.88 Å
Kr ×4 at 0.1557 0.4417 0.8986; neighbours 2 F at 1.79–2.07 Å
F ×4 at 0.1270 0.7798 0.6645; neighbours 1 Kr at 1.80 Å
F ×4 at 0.4214 0.8803 0.3721; neighbours 1 Sb at 1.88 Å
F ×4 at 0.9576 0.3270 0.3419; neighbours 1 Sb at 1.87 Å
F ×4 at 0.8979 0.6346 0.3356; neighbours 1 Sb at 1.88 Å
F ×4 at 0.1042 0.5789 0.7142; neighbours 1 Sb at 1.87 Å
F ×4 at 0.9071 0.7791 0.8654; neighbours 1 Sb at 1.88 Å
F ×4 at 0.7337 0.7162 0.5874; neighbours 1 Sb at 1.88 Å
F ×4 at 0.8990 0.5272 0.3437; neighbours 2 Kr at 2.04–2.07 Å
F ×4 at 0.8041 0.9157 0.3911; neighbours 1 Kr at 1.79 Å
F ×4 at 0.5916 0.2246 0.6312; neighbours 2 Kr at 2.05 Å
F ×4 at 0.5141 0.4273 0.8353; neighbours 1 Sb at 1.88 Å
F ×4 at 0.8654 0.6709 0.9339; neighbours 1 Kr at 1.79 Å
F ×4 at 0.8361 0.4666 0.9913; neighbours 1 Sb at 1.88 Å
F ×4 at 0.5969 0.8206 0.7667; neighbours 1 Sb at 1.89 Å
F ×4 at 0.6270 0.3184 0.4751; neighbours 1 Kr at 1.88 Å
F ×4 at 0.8150 0.3803 0.9680; neighbours 1 Sb at 1.88 Å
F ×4 at 0.3914 0.4712 0.3702; neighbours 1 Kr at 1.80 Å
F ×4 at 0.7579 0.0655 0.1166; neighbours 1 Kr at 1.88 Å
F ×4 at 0.7253 0.8704 0.0593; neighbours 1 Sb at 1.88 Å
F ×4 at 0.4065 0.9666 0.3539; neighbours 1 Sb at 1.88 Å
Volume 457.4 Å³ per formula unit, formation energy -647 kcal/mol